# Crystal structure (computed, from a machine-learned potential, ±0.05 eV/atom)

### GdCd
Space group Pm-3m (No. 221), 2 atoms in the conventional cell
Cell: a = 3.732 Å
Gd ×1 at 0.0000 0.0000 0.0000; neighbours 8 Cd at 3.23 Å, 6 Gd at 3.73 Å
Cd ×1 at 0.5000 0.5000 0.5000; neighbours 8 Gd at 3.23 Å
Volume 52.0 Å³ per formula unit, formation energy -0.362 eV/atom
Same arrangement of atoms: MgLu, VN, ErZn, TcB

# Crystal structures (±1.2 kcal/mol per atom)

### LiMgPb2
Space group Fm-3m (No. 225), 16 atoms in the conventional cell
Cell: a = 7.217 Å
Li ×4 at 0.0000 0.0000 0.0000; neighbours 8 Pb at 3.12 Å
Mg ×4 at 0.0000 0.0000 0.5000; neighbours 8 Pb at 3.12 Å
Pb ×8 at 0.2500 0.7500 0.2500; neighbours 4 Mg at 3.12 Å, 4 Li at 3.12 Å, 6 Pb at 3.61 Å
Volume 94.0 Å³ per formula unit, formation energy -19 kcal/mol

### CaH12C2N7ClO6
Space group P2_1/c (No. 14), 116 atoms in the conventional cell
Cell: a = 8.164 Å, b = 11.369 Å, c = 13.585 Å, β = 116.40 °
Ca ×4 at 0.8707 0.1463 0.4529; neighbours 6 O at 2.36–2.58 Å, 2 N at 2.55–2.60 Å
H ×4 at 0.8771 0.6633 0.5679; neighbours 1 N at 1.02 Å
H ×4 at 0.8847 0.6431 0.4496; neighbours 1 N at 1.02 Å
H ×4 at 0.5858 0.7087 0.4250; neighbours 1 N at 1.01 Å
H ×4 at 0.5009 0.0085 0.3840; neighbours 1 N at 1.01 Å
H ×4 at 0.4122 0.8670 0.3502; neighbours 1 N at 1.01 Å
H ×4 at 0.7851 0.3944 0.5203; neighbours 1 N at 1.02 Å
H ×4 at 0.8018 0.4112 0.4047; neighbours 1 N at 1.02 Å
H ×4 at 0.4901 0.4379 0.3796; neighbours 1 N at 1.01 Å
H ×4 at 0.2166 0.1903 0.2737; neighbours 1 N at 1.02 Å
H ×4 at 0.2240 0.3410 0.2725; neighbours 1 N at 1.01 Å
H ×4 at 0.8750 0.2115 0.6703; neighbours 1 O at 0.97 Å
H ×4 at 0.9217 0.0805 0.6794; neighbours 1 O at 0.97 Å
C ×4 at 0.6869 0.8763 0.4435; neighbours 1 O at 1.26 Å, 2 N at 1.33–1.35 Å
C ×4 at 0.4670 0.2589 0.3585; neighbours 1 O at 1.25 Å, 2 N at 1.34 Å
N ×4 at 0.8708 0.7049 0.4999; neighbours 2 H at 1.02 Å, 1 N at 1.40 Å, 1 Ca at 2.55 Å
N ×4 at 0.6990 0.7577 0.4425; neighbours 1 H at 1.01 Å, 1 C at 1.35 Å, 1 N at 1.40 Å
N ×4 at 0.7485 0.3589 0.4445; neighbours 2 H at 1.02 Å, 1 N at 1.40 Å, 1 Ca at 2.60 Å
N ×4 at 0.5576 0.3617 0.3846; neighbours 1 H at 1.01 Å, 1 C at 1.34 Å, 1 N at 1.40 Å
N ×4 at 0.5181 0.9202 0.3950; neighbours 2 H at 1.01 Å, 1 C at 1.33 Å
N ×4 at 0.2825 0.2653 0.3112; neighbours 2 H at 1.01 Å, 1 C at 1.35 Å
N ×4 at 0.7164 0.1098 0.2161; neighbours 3 O at 1.24–1.26 Å
Cl ×4 at 0.9327 0.9748 0.8196
O ×4 at 0.8281 0.9395 0.4871; neighbours 1 C at 1.26 Å, 2 Ca at 2.42–2.45 Å
O ×4 at 0.5501 0.1629 0.3787; neighbours 1 C at 1.25 Å, 1 Ca at 2.36 Å
O ×4 at 0.7643 0.0258 0.2814; neighbours 1 N at 1.24 Å, 1 Ca at 2.50 Å
O ×4 at 0.7732 0.2115 0.2530; neighbours 1 N at 1.26 Å, 1 Ca at 2.58 Å
O ×4 at 0.6130 0.0951 0.1168; neighbours 1 N at 1.24 Å
O ×4 at 0.9168 0.1507 0.6369; neighbours 2 H at 0.97 Å, 1 Ca at 2.36 Å
Volume 282.4 Å³ per formula unit, formation energy -455 kcal/mol

### Li3SmBi2
Space group P-3m1 (No. 164), 6 atoms in the conventional cell
Cell: a = 4.608 Å, c = 7.315 Å
Li ×2 at 0.6667 0.3333 0.1486; neighbours 4 Bi at 2.76–2.91 Å, 3 Li at 2.87 Å, 3 Sm at 3.70 Å
Li ×1 at 0.0000 0.0000 0.0000; neighbours 6 Li at 2.87 Å, 6 Bi at 3.22 Å, 2 Sm at 3.66 Å
Sm ×1 at 0.0000 0.0000 0.5000; neighbours 6 Bi at 3.23 Å, 8 Li at 3.66–3.70 Å, 6 Sm at 4.61 Å
Bi ×2 at 0.6667 0.3333 0.7514; neighbours 7 Li at 2.76–3.22 Å, 3 Sm at 3.23 Å
Volume 134.5 Å³ per formula unit, formation energy -116 kcal/mol